Crystal structures (computed, ±0.05 eV/atom)

### CHNS
Space group P-1 (No. 2), 48 atoms in the conventional cell
Cell: a = 6.857 Å, b = 8.792 Å, c = 11.321 Å, α = 78.80 °, β = 75.05 °, γ = 77.28 °
H ×2 at 0.7305 0.5241 0.1522; neighbours 1 N at 1.02 Å
H ×2 at 0.2255 0.3460 0.3021; neighbours 1 N at 1.02 Å
H ×2 at 0.7487 0.0565 0.1535; neighbours 1 N at 1.02 Å
H ×2 at 0.2525 0.0354 0.6159; neighbours 1 N at 1.02 Å
H ×2 at 0.2695 0.4979 0.6093; neighbours 1 N at 1.02 Å
H ×2 at 0.2335 0.6384 0.1665; neighbours 1 N at 1.02 Å
C ×2 at 0.2561 0.2622 0.6349; neighbours 2 N at 1.36 Å, 1 S at 1.66 Å
C ×2 at 0.2459 0.4459 0.4461; neighbours 2 N at 1.35 Å, 1 S at 1.66 Å
C ×2 at 0.2436 0.8107 0.0161; neighbours 2 N at 1.37 Å, 1 S at 1.63 Å
C ×2 at 0.2518 0.5336 0.0170; neighbours 2 N at 1.35–1.37 Å, 1 S at 1.66 Å
C ×2 at 0.7402 0.2849 0.1739; neighbours 2 N at 1.35 Å, 1 S at 1.66 Å
C ×2 at 0.2431 0.1706 0.4488; neighbours 2 N at 1.37 Å, 1 S at 1.63 Å
S ×2 at 0.2657 0.2264 0.7825; neighbours 1 C at 1.66 Å
S ×2 at 0.2578 0.0270 0.3726; neighbours 1 C at 1.63 Å
S ×2 at 0.2543 0.6264 0.3704; neighbours 1 C at 1.66 Å
S ×2 at 0.2338 0.9540 0.0910; neighbours 1 C at 1.63 Å
S ×2 at 0.7435 0.2498 0.3228; neighbours 1 C at 1.66 Å
S ×2 at 0.2478 0.3521 0.0918; neighbours 1 C at 1.66 Å
N ×2 at 0.2481 0.1484 0.5714; neighbours 1 H at 1.02 Å, 2 C at 1.36 Å
N ×2 at 0.7469 0.1692 0.1086; neighbours 1 H at 1.02 Å, 2 C at 1.35–1.37 Å
N ×2 at 0.2272 0.3251 0.3941; neighbours 1 H at 1.02 Å, 2 C at 1.35–1.37 Å
N ×2 at 0.2417 0.6582 0.0733; neighbours 1 H at 1.02 Å, 2 C at 1.35–1.37 Å
N ×2 at 0.2594 0.4085 0.5669; neighbours 1 H at 1.02 Å, 2 C at 1.37 Å
N ×2 at 0.7338 0.4327 0.1076; neighbours 1 H at 1.02 Å, 2 C at 1.37 Å
Volume 53.0 Å³ per formula unit, formation energy 0.014 eV/atom

### CH6N2S2
Space group Cc (No. 9), 88 atoms in the conventional cell
Cell: a = 14.672 Å, b = 9.304 Å, c = 9.324 Å, β = 129.15 °
H ×4 at 0.5317 0.1930 0.9556; neighbours 1 N at 1.02 Å
H ×4 at 0.4243 0.0587 0.8635; neighbours 1 N at 1.01 Å
H ×4 at 0.7860 0.6573 0.0848; neighbours 1 N at 1.01 Å
H ×4 at 0.8862 0.6772 0.0428; neighbours 1 N at 1.01 Å
H ×4 at 0.5464 0.3841 0.6207; neighbours 1 N at 1.03 Å
H ×4 at 0.1683 0.9070 0.8399; neighbours 1 N at 1.03 Å
H ×4 at 0.1527 0.9983 0.6690; neighbours 1 N at 1.03 Å
H ×4 at 0.0719 0.0406 0.7310; neighbours 1 N at 1.03 Å
H ×4 at 0.2523 0.4859 0.2674; neighbours 1 N at 1.03 Å
H ×4 at 0.1590 0.5499 0.3013; neighbours 1 N at 1.03 Å
H ×4 at 0.1302 0.3930 0.1921; neighbours 1 N at 1.03 Å
H ×4 at 0.2436 0.4088 0.4207; neighbours 1 N at 1.03 Å
C ×4 at 0.3628 0.2596 0.7563; neighbours 1 N at 1.33 Å, 2 S at 1.70–1.72 Å
C ×4 at 0.4542 0.1968 0.3111; neighbours 1 N at 1.33 Å, 2 S at 1.71 Å
S ×4 at 0.2197 0.1999 0.6057; neighbours 1 C at 1.72 Å
S ×4 at 0.4007 0.4347 0.7674; neighbours 1 C at 1.70 Å
S ×4 at 0.4221 0.1867 0.4583; neighbours 1 C at 1.71 Å
S ×4 at 0.5931 0.2310 0.3859; neighbours 1 C at 1.72 Å
N ×4 at 0.4457 0.1636 0.8707; neighbours 2 H at 1.01 Å, 1 C at 1.33 Å
N ×4 at 0.8689 0.6733 0.1319; neighbours 2 H at 1.01 Å, 1 C at 1.33 Å
N ×4 at 0.1099 0.9570 0.7141; neighbours 4 H at 1.03 Å
N ×4 at 0.1961 0.4588 0.2944; neighbours 4 H at 1.03 Å
Volume 123.4 Å³ per formula unit, formation energy -0.216 eV/atom

### CH3N2S
Space group C2/c (No. 15), 112 atoms in the conventional cell
Cell: a = 24.957 Å, b = 3.815 Å, c = 14.827 Å, β = 114.53 °
H ×8 at 0.8258 0.8385 0.8544; neighbours 1 N at 1.02 Å
H ×8 at 0.9388 0.0222 0.9108; neighbours 1 N at 1.02 Å
H ×8 at 0.9128 0.3799 0.7808; neighbours 1 N at 1.02 Å
H ×8 at 0.5209 0.0833 0.9264; neighbours 1 S at 1.34 Å
H ×8 at 0.8649 0.7867 0.0835; neighbours 1 N at 1.03 Å
H ×8 at 0.7366 0.2208 0.8051; neighbours 1 S at 1.34 Å
C ×8 at 0.8420 0.1163 0.7456; neighbours 2 N at 1.29–1.35 Å, 1 S at 1.77 Å
C ×8 at 0.9024 0.0080 0.0087; neighbours 2 N at 1.26–1.41 Å, 1 S at 1.79 Å
S ×8 at 0.7736 0.9992 0.6491; neighbours 1 H at 1.34 Å, 1 C at 1.77 Å
S ×8 at 0.9686 0.1232 0.1136; neighbours 1 H at 1.34 Å, 1 C at 1.79 Å
N ×8 at 0.8503 0.0204 0.8383; neighbours 1 H at 1.02 Å, 1 C at 1.35 Å, 1 N at 1.40 Å
N ×8 at 0.9026 0.1179 0.9184; neighbours 1 H at 1.02 Å, 1 N at 1.40 Å, 1 C at 1.41 Å
N ×8 at 0.8766 0.3021 0.7205; neighbours 1 H at 1.02 Å, 1 C at 1.29 Å
N ×8 at 0.8600 0.8402 0.0125; neighbours 1 H at 1.03 Å, 1 C at 1.26 Å
Volume 80.3 Å³ per formula unit, formation energy 0.104 eV/atom

Crystal structures (±5 kJ/mol per atom)

### ZnC2H6
Space group P2_1/c (No. 14), 36 atoms in the conventional cell
Cell: a = 7.157 Å, b = 7.296 Å, c = 7.877 Å, β = 121.92 °
Zn ×4 at 0.2557 0.1034 0.5047; neighbours 2 C at 1.94 Å
H ×4 at 0.3970 0.8827 0.7972; neighbours 1 C at 1.09 Å
H ×4 at 0.4313 0.7863 0.6096; neighbours 1 C at 1.09 Å
H ×4 at 0.6167 0.9572 0.7734; neighbours 1 C at 1.09 Å
H ×4 at 0.1573 0.4129 0.3327; neighbours 1 C at 1.09 Å
H ×4 at 0.9812 0.2400 0.1654; neighbours 1 C at 1.09 Å
H ×4 at 0.9355 0.3296 0.3491; neighbours 1 C at 1.09 Å
C ×4 at 0.4445 0.9133 0.6891; neighbours 3 H at 1.09 Å, 1 Zn at 1.94 Å
C ×4 at 0.0627 0.2902 0.3191; neighbours 3 H at 1.09 Å, 1 Zn at 1.94 Å
Volume 87.3 Å³ per formula unit, formation energy -48 kJ/mol

### Zr2CH
Space group P3m1 (No. 156), 4 atoms in the conventional cell
Cell: a = 3.327 Å, c = 5.423 Å
Zr ×1 at 0.3333 0.6667 0.7645; neighbours 1 H at 2.04 Å, 3 C at 2.30 Å
Zr ×1 at 0.6667 0.3333 0.2356; neighbours 3 H at 2.09 Å, 3 C at 2.32 Å
H ×1 at 0.3333 0.6667 0.3876; neighbours 4 Zr at 2.04–2.09 Å
C ×1 at 0.0000 0.0000 0.9964; neighbours 6 Zr at 2.30–2.32 Å
Volume 52.0 Å³ per formula unit, formation energy -317 kJ/mol

### Zr3C2H
Space group C2/m (No. 12), 12 atoms in the conventional cell
Cell: a = 5.730 Å, b = 3.346 Å, c = 7.999 Å, β = 93.93 °
Zr ×2 at 0.5000 0.5000 0.0000; neighbours 6 C at 2.36 Å, 12 Zr at 3.20–3.35 Å
Zr ×4 at 0.3021 0.0000 0.6785; neighbours 3 H at 2.17–2.52 Å, 3 C at 2.25 Å, 3 Zr at 3.20 Å
H ×2 at 0.0000 0.0000 0.5000; neighbours 6 Zr at 2.17–2.52 Å
C ×4 at 0.3498 0.0000 0.1743; neighbours 6 Zr at 2.25–2.38 Å
Volume 76.5 Å³ per formula unit, formation energy -493 kJ/mol

FeH5CPO8 polymorphs (±10 kJ/mol)

a) P2_1, 176.7 Å³ per formula unit, energy above the lowest 564.8 kJ/mol
   Fe: 6 O at 1.95–2.28 Å
   P: 5 O at 1.52–1.84 Å
   H: 0 to 1 O at 0.97–1.00 Å
   C: 2 O at 1.21–1.31 Å, 1 C at 1.53 Å
   O: 0 to 1 H at 0.97–1.00 Å, 0 to 1 O at 1.49 Å, 0 to 1 Fe at 1.95–2.28 Å, 0 to 1 C at 1.21–1.31 Å, 0 to 1 P at 1.52–1.84 Å

b) P2_1/c, 161.1 Å³ per formula unit, energy above the lowest 25.9 kJ/mol
   Fe: 4 O at 1.96–2.03 Å
   P: 4 O at 1.52–1.58 Å
   H: 1 O at 0.97 Å
   C: 2 O at 1.16 Å
   O: 0 to 2 H at 0.97 Å, 0 to 1 Fe at 1.96–2.03 Å, 0 to 1 C at 1.16 Å, 0 to 1 P at 1.52–1.58 Å

c) P2_1/c, 151.7 Å³ per formula unit, energy above the lowest 0.0 kJ/mol
   Fe: 6 O at 1.93–2.09 Å
   P: 4 O at 1.52–1.57 Å
   H: 1 O at 0.97–0.99 Å
   C: 2 O at 1.24–1.26 Å, 1 C at 1.53 Å
   O: 0 to 1 P at 1.52–1.57 Å, 0 to 1 Fe at 1.93–2.09 Å, 0 to 2 H at 0.97–0.99 Å, 0 to 1 C at 1.24–1.26 Å

C–H compounds (±0.05 eV per atom of the compound)

| compound | H per C | formation energy per C (eV) | formation energy per H (eV) |
| --- | --- | --- | --- |
| CH | 1.00 | -0.27 | -0.27 |
| CH2 | 2.00 | -0.56 | -0.28 |
| CH4 | 4.00 | -1.30 | -0.32 |

2 CH + H2 → 2 CH2: -0.58 ± 0.3 eV, or -0.29 per H